## Relaxed crystal structures (calculated, ±5 kJ/mol per atom)

### Na3AlSiGeP2O12
Space group Cc (No. 9), 240 atoms in the conventional cell
Cell: a = 14.737 Å, b = 8.482 Å, c = 21.139 Å, β = 90.43 °
Na ×4 at 0.0028 0.0184 0.4988
Na ×4 at 0.3328 0.9993 0.8308
Na ×4 at 0.1599 0.4507 0.1646
Na ×4 at 0.0009 0.6384 0.2453
Na ×4 at 0.3140 0.6884 0.2415
Na ×4 at 0.3322 0.6385 0.5783
Na ×4 at 0.1530 0.2027 0.5982
Na ×4 at 0.3517 0.6721 0.9216
Na ×4 at 0.1669 0.1296 0.9108
Al ×4 at 0.0008 0.0063 0.3553
Al ×4 at 0.3294 0.9979 0.6867
Al ×4 at 0.1700 0.5012 0.0208
Si ×4 at 0.1440 0.8636 0.2528
Si ×4 at 0.3359 0.2924 0.5841
Si ×4 at 0.3142 0.3486 0.9178
Ge ×4 at 0.4998 0.4917 0.6476
Ge ×4 at 0.3353 0.9933 0.9789
Ge ×4 at 0.1659 0.5134 0.3138
P ×4 at 0.3544 0.3568 0.2527
P ×4 at 0.0033 0.2876 0.2505
P ×4 at 0.1878 0.8629 0.5803
P ×4 at 0.4774 0.8662 0.5860
P ×4 at 0.0223 0.3599 0.9158
P ×4 at 0.1651 0.7796 0.9202
O ×4 at 0.4134 0.3789 0.3110
O ×4 at 0.4845 0.6751 0.3033
O ×4 at 0.0978 0.9225 0.3158
O ×4 at 0.0744 0.1167 0.6922
O ×4 at 0.0197 0.8018 0.6878
O ×4 at 0.3939 0.5542 0.6943
O ×4 at 0.2531 0.8767 0.6357
O ×4 at 0.3187 0.1789 0.6427
O ×4 at 0.4357 0.9274 0.6463
O ×4 at 0.4124 0.1116 0.0292
O ×4 at 0.3490 0.8072 0.0187
O ×4 at 0.2267 0.0548 0.0209
O ×4 at 0.0855 0.4109 0.9674
O ×4 at 0.1579 0.7002 0.9839
O ×4 at 0.2695 0.4342 0.9773
O ×4 at 0.2465 0.6373 0.3555
O ×4 at 0.1805 0.3406 0.3669
O ×4 at 0.0576 0.5842 0.3506
O ×4 at 0.4108 0.5703 0.4086
O ×4 at 0.0840 0.1133 0.4112
O ×4 at 0.0137 0.8204 0.4170
O ×4 at 0.0978 0.9512 0.5899
O ×4 at 0.4255 0.4065 0.5886
O ×4 at 0.4860 0.6837 0.5893
O ×4 at 0.2428 0.0639 0.7433
O ×4 at 0.4206 0.1036 0.7455
O ×4 at 0.3478 0.8190 0.7416
O ×4 at 0.4259 0.9292 0.9198
O ×4 at 0.2526 0.8833 0.9177
O ×4 at 0.3186 0.1573 0.9248
O ×4 at 0.0710 0.5630 0.0782
O ×4 at 0.2482 0.5908 0.0823
O ×4 at 0.1725 0.3112 0.0704
O ×4 at 0.2601 0.4319 0.2590
O ×4 at 0.0889 0.3896 0.2586
O ×4 at 0.1538 0.6672 0.2516
Volume 220.2 Å³ per formula unit, formation energy -5109 kJ/mol

### CrWB2
Space group Amm2 (No. 38), 8 atoms in the conventional cell
Cell: a = 2.998 Å, b = 3.089 Å, c = 8.157 Å
Cr ×2 at 0.0000 0.0000 0.1420
B ×2 at 0.5000 0.5000 0.0650
B ×2 at 0.0000 0.0000 0.4409
W ×2 at 0.5000 0.5000 0.3522
Volume 37.8 Å³ per formula unit, formation energy -157 kJ/mol

### NaCO3
Space group P2_1/c (No. 14), 20 atoms in the conventional cell
Cell: a = 3.469 Å, b = 9.267 Å, c = 8.179 Å, β = 107.97 °
Na ×4 at 0.9241 0.5015 0.7023
C ×4 at 0.6937 0.7328 0.9393
O ×4 at 0.6742 0.8673 0.9361
O ×4 at 0.5055 0.6480 0.8183
O ×4 at 0.9160 0.6606 0.0667
Volume 62.5 Å³ per formula unit, formation energy -704 kJ/mol

## Relaxed crystal structures (±0.05 eV per atom)

### RbMg14CO16
Space group P4mm (No. 99), 32 atoms in the conventional cell
Cell: a = 8.808 Å, c = 4.153 Å
Rb ×1 at 0.0000 0.0000 0.9987; neighbours 6 O at 2.08–2.44 Å
Mg ×2 at 0.0000 0.5000 0.9978; neighbours 6 O at 1.96–2.10 Å
Mg ×4 at 0.0000 0.2667 0.4987; neighbours 6 O at 2.05–2.35 Å
Mg ×4 at 0.5000 0.2340 0.4955; neighbours 6 O at 2.06–2.41 Å
Mg ×4 at 0.2584 0.2584 0.9990; neighbours 6 O at 2.08–2.28 Å
C ×1 at 0.5000 0.5000 0.9217; neighbours 1 O at 1.20 Å
O ×4 at 0.2770 0.0000 0.9985; neighbours 5 Mg at 1.96–2.28 Å, 1 Rb at 2.44 Å
O ×4 at 0.2380 0.5000 0.9986; neighbours 5 Mg at 2.06–2.14 Å
O ×4 at 0.2536 0.2536 0.4985; neighbours 6 Mg at 2.08–2.24 Å
O ×1 at 0.0000 0.0000 0.4987; neighbours 2 Rb at 2.08 Å, 4 Mg at 2.35 Å
O ×2 at 0.0000 0.5000 0.4981; neighbours 6 Mg at 2.05–2.08 Å
O ×1 at 0.5000 0.5000 0.6336; neighbours 1 C at 1.20 Å, 4 Mg at 2.41 Å
Volume 322.2 Å³ per formula unit, formation energy -81.71 eV per formula unit
Same arrangement of atoms: Mg14CdCO16, CaMg14CO16, Mg14FeCO16, Mg14CoCO16

---

### PbFe2N2
Space group P-3m1 (No. 164), 5 atoms in the conventional cell
Cell: a = 3.319 Å, c = 7.259 Å
Fe ×2 at 0.6667 0.3333 0.6220; neighbours 4 N at 1.93–2.01 Å, 3 Fe at 2.61 Å
Pb ×1 at 0.0000 0.0000 0.0000; neighbours 6 Pb at 3.32 Å
N ×2 at 0.6667 0.3333 0.3452; neighbours 4 Fe at 1.93–2.01 Å
Volume 69.3 Å³ per formula unit, formation energy 1.27 eV per formula unit

---

### KCdO3
Space group Pm-3m (No. 221), 5 atoms in the conventional cell
Cell: a = 4.331 Å
K ×1 at 0.0000 0.0000 0.0000; neighbours 12 O at 3.06 Å
Cd ×1 at 0.5000 0.5000 0.5000; neighbours 6 O at 2.17 Å
O ×3 at 0.5000 0.5000 0.0000; neighbours 2 Cd at 2.17 Å, 4 K at 3.06 Å
Volume 81.2 Å³ per formula unit, formation energy -1.66 eV per formula unit
Same arrangement of atoms: TlGeO3, BaTaO3, LiAcO3, LaScO3

---

### KSe
Space group C2/c (No. 15), 32 atoms in the conventional cell
Cell: a = 18.067 Å, b = 6.675 Å, c = 9.378 Å, β = 102.77 °
K ×8 at 0.3647 0.5003 0.8974; neighbours 5 Se at 3.18–3.26 Å
K ×8 at 0.6159 0.9911 0.3025; neighbours 7 Se at 3.27–3.54 Å
Se ×8 at 0.7495 0.8747 0.5937; neighbours 1 Se at 2.42 Å, 6 K at 3.18–3.54 Å
Se ×8 at 0.4969 0.1796 0.0034; neighbours 1 Se at 2.40 Å, 6 K at 3.20–3.38 Å
Volume 68.9 Å³ per formula unit, formation energy -2.12 eV per formula unit

---

### Ti2Re
Space group P-3m1 (No. 164), 3 atoms in the conventional cell
Cell: a = 4.384 Å, c = 2.816 Å
Ti ×2 at 0.6667 0.3333 0.7040; neighbours 6 Re at 2.66–3.22 Å, 8 Ti at 2.78–3.03 Å
Re ×1 at 0.0000 0.0000 0.0000; neighbours 12 Ti at 2.66–3.22 Å, 2 Re at 2.82 Å
Volume 46.9 Å³ per formula unit, formation energy -0.70 eV per formula unit

---

### Tb2CBr
Space group P6_3/mmc (No. 194), 8 atoms in the conventional cell
Cell: a = 3.674 Å, c = 13.983 Å
Tb ×4 at 0.3333 0.6667 0.5914; neighbours 3 C at 2.48 Å, 3 Br at 3.07 Å
C ×2 at 0.0000 0.0000 0.0000; neighbours 6 Tb at 2.48 Å
Br ×2 at 0.3333 0.6667 0.2500; neighbours 6 Tb at 3.07 Å
Volume 81.7 Å³ per formula unit, formation energy -4.68 eV per formula unit
Same arrangement of atoms: CsHoS2, CsPrS2, TlScS2, CsLuS2